## Polymorphs of SrMg6CO8 (calculated, ±10 kJ/mol)

a) P1, 175.2 Å³ per formula unit, relative energy 0.0 kJ/mol; a = 4.121 Å, b = 4.127 Å, c = 10.411 Å, α = 81.7 °, β = 88.9 °, γ = 89.7 °
   Sr: 6 O at 2.41–3.28 Å
   Mg: 5 to 6 O at 1.99–2.42 Å
   C: 2 O at 1.29 Å
   O: 1 to 6 Mg at 1.99–2.42 Å, 0 to 2 Sr at 2.41–3.28 Å, 0 to 1 C at 1.29 Å

b) Cm, 180.4 Å³ per formula unit, relative energy 225.9 kJ/mol; a = 5.811 Å, b = 5.872 Å, c = 10.574 Å, β = 90.6 °
   Sr: 5 O at 2.38–2.48 Å
   Mg: 5 to 6 O at 1.99–2.20 Å
   C: 3 O at 1.44–1.54 Å
   O: 0 to 1 C at 1.44–1.54 Å, 3 to 6 Mg at 1.99–2.20 Å, 0 to 2 Sr at 2.38–2.48 Å

## Polymorphs of SrMg14C

1) P1, 373.7 Å³ per formula unit, relative energy 0.0 kJ/mol; a = 6.237 Å, b = 6.300 Å, c = 10.168 Å, α = 74.3 °, β = 89.6 °, γ = 76.7 °
   Sr: 17 Mg at 3.37–4.17 Å
   Mg: 8 to 12 Mg at 2.95–3.52 Å, 0 to 3 Sr at 3.37–4.17 Å, 0 to 1 C at 2.17–2.22 Å
   C: 6 Mg at 2.17–2.22 Å
2) P1, 380.2 Å³ per formula unit, relative energy 82.6 kJ/mol; a = 6.151 Å, b = 6.336 Å, c = 11.248 Å, α = 98.4 °, β = 90.4 °, γ = 118.3 °
   Sr: 1 C at 2.60 Å, 13 Mg at 3.13–3.87 Å
   Mg: 7 to 11 Mg at 2.92–3.52 Å, 0 to 2 Sr at 3.13–3.87 Å, 0 to 1 C at 2.16–2.21 Å
   C: 5 Mg at 2.16–2.21 Å, 1 Sr at 2.60 Å

## Polymorphs of SrCuH4C4O8 (±12 kJ/mol)

a) P-1, 197.7 Å³ per formula unit, relative energy 1116.0 kJ/mol; a = 6.546 Å, b = 7.795 Å, c = 8.209 Å, α = 98.6 °, β = 92.9 °, γ = 106.4 °
   Sr: 9 O at 2.49–2.87 Å
   Cu: 2 O at 1.87–1.90 Å, 2 C at 1.87–1.90 Å
   H: 0 to 1 O at 0.99 Å, 0 to 1 C at 1.09 Å
   C: 0 to 1 H at 1.09 Å, 1 C at 1.43–1.48 Å, 0 to 1 Cu at 1.87–1.90 Å, 0 to 2 O at 1.21–1.59 Å
   O: 0 to 1 H at 0.99 Å, 0 to 1 O at 1.47 Å, 0 to 2 Sr at 2.49–2.87 Å, 0 to 1 Cu at 1.87–1.90 Å, 0 to 2 C at 1.21–1.59 Å

b) P2/c, 204.6 Å³ per formula unit, relative energy 0.0 kJ/mol; a = 7.301 Å, b = 8.518 Å, c = 6.621 Å, β = 96.2 °
   Sr: 8 O at 2.44–2.69 Å
   Cu: 4 O at 1.95 Å
   H: 1 C at 1.10 Å
   C: 1 H at 1.10 Å, 2 O at 1.23–1.28 Å
   O: 1 C at 1.23–1.28 Å, 0 to 1 Cu at 1.95 Å, 0 to 2 Sr at 2.44–2.69 Å

c) P2/c, 207.8 Å³ per formula unit, relative energy 1183.4 kJ/mol; a = 7.216 Å, b = 7.391 Å, c = 7.936 Å, β = 100.9 °
   Sr: 8 O at 2.42–2.76 Å
   Cu: 2 O at 1.94 Å, 2 C at 1.99 Å
   H: 0 to 1 O at 0.97 Å, 0 to 1 C at 1.09 Å
   C: 0 to 1 H at 1.09 Å, 1 C at 1.42 Å, 0 to 1 Cu at 1.99 Å, 0 to 2 O at 1.23–1.29 Å
   O: 0 to 1 H at 0.97 Å, 0 to 1 O at 1.48 Å, 0 to 2 Sr at 2.42–2.76 Å, 0 to 1 C at 1.23–1.29 Å, 0 to 1 Cu at 1.94 Å

## Polymorphs of SrC2 (±7 meV/atom)

a) R-3m, 49.0 Å³ per formula unit, energy above the lowest 147 meV/atom; a = 4.964 Å, c = 6.892 Å
   Sr (0.000, 0.000, 0.000): 8 C at 2.82–2.91 Å, 6 Sr at 3.67 Å
   C (0.667, 0.333, 0.925): 1 C at 1.26 Å, 4 Sr at 2.82–2.91 Å

b) P-1, 56.2 Å³ per formula unit, energy above the lowest 4 meV/atom; a = 4.072 Å, b = 4.080 Å, c = 4.354 Å, α = 64.6 °, β = 62.6 °, γ = 89.9 °
   Sr (0.000, 0.000, 0.000): 10 C at 2.76–3.01 Å, 12 Sr at 4.07–4.55 Å
   C (0.406, 0.398, 0.184): 1 C at 1.26 Å, 5 Sr at 2.76–3.01 Å

c) C2/c, 56.7 Å³ per formula unit, energy above the lowest 0 meV/atom; a = 6.997 Å, b = 4.452 Å, c = 7.625 Å, β = 107.2 °
   Sr (0.000, 0.821, 0.250): 10 C at 2.74–3.25 Å, 12 Sr at 4.13–4.77 Å
   C (0.779, 0.357, 0.055): 1 C at 1.26 Å, 5 Sr at 2.74–3.25 Å